# Crystal structures (computed, ±0.05 eV per atom)

PmTmCu2
Space group Fm-3m (No. 225), 16 atoms in the conventional cell
Cell: a = 6.927 Å
Pm ×4 at 0.0000 0.5000 0.5000; neighbours 8 Cu at 3.00 Å, 6 Tm at 3.46 Å, 12 Pm at 4.90 Å
Tm ×4 at 0.5000 0.5000 0.5000; neighbours 8 Cu at 3.00 Å, 6 Pm at 3.46 Å
Cu ×8 at 0.2500 0.7500 0.7500; neighbours 4 Tm at 3.00 Å, 4 Pm at 3.00 Å
Volume 83.1 Å³ per formula unit, formation energy -0.85 eV per formula unit

---

CeOsSi
Space group P4/nmm (No. 129), 6 atoms in the conventional cell, origin choice 2
Cell: a = 4.202 Å, c = 6.893 Å
Ce ×2 at 0.2500 0.2500 0.6780; neighbours 4 Os at 3.06 Å, 6 Si at 3.13–3.47 Å, 8 Ce at 3.85–4.20 Å
Si ×2 at 0.2500 0.2500 0.1809; neighbours 4 Os at 2.44 Å, 6 Ce at 3.13–3.47 Å
Os ×2 at 0.7500 0.2500 0.0000; neighbours 4 Si at 2.44 Å, 4 Os at 2.97 Å, 4 Ce at 3.06 Å
Volume 60.9 Å³ per formula unit, formation energy -1.99 eV per formula unit

---

MoTe2
Space group P2_1/m (No. 11), 6 atoms in the conventional cell
Cell: a = 6.315 Å, b = 3.402 Å, c = 20.000 Å, β = 91.33 °
Te ×2 at 0.9245 0.7500 0.4254; neighbours 3 Mo at 2.80–2.82 Å
Te ×2 at 0.4158 0.2500 0.3974; neighbours 3 Mo at 2.68 Å
Mo ×2 at 0.3164 0.7500 0.4956; neighbours 6 Te at 2.68–2.82 Å, 4 Mo at 2.88–3.40 Å
Volume 214.8 Å³ per formula unit, formation energy -0.69 eV per formula unit

---

Cs2YInI6
Space group Fm-3m (No. 225), 40 atoms in the conventional cell
Cell: a = 12.458 Å
Cs ×8 at 0.7500 0.2500 0.7500; neighbours 12 I at 4.41 Å
Y ×4 at 0.0000 0.0000 0.5000; neighbours 6 I at 2.98 Å
In ×4 at 0.0000 0.5000 0.5000; neighbours 6 I at 3.25 Å
I ×24 at 0.7391 0.5000 0.5000; neighbours 1 Y at 2.98 Å, 1 In at 3.25 Å, 4 Cs at 4.41 Å
Volume 483.4 Å³ per formula unit, formation energy -14.50 eV per formula unit

---

BaMgSn
Space group P4/nmm (No. 129), 6 atoms in the conventional cell, origin choice 2
Cell: a = 4.835 Å, c = 8.427 Å
Ba ×2 at 0.2500 0.7500 0.0000; neighbours 8 Ba at 3.42–4.83 Å, 4 Sn at 3.50 Å, 4 Mg at 3.91 Å
Mg ×2 at 0.2500 0.2500 0.6360; neighbours 5 Sn at 2.83–3.46 Å, 4 Ba at 3.91 Å
Sn ×2 at 0.2500 0.2500 0.3000; neighbours 5 Mg at 2.83–3.46 Å, 4 Ba at 3.50 Å
Volume 98.5 Å³ per formula unit, formation energy -0.35 eV per formula unit

---

Tm2TeO6
Space group P4_2/mnm (No. 136), 18 atoms in the conventional cell
Cell: a = 4.891 Å, c = 9.889 Å
Tm ×4 at 0.5000 0.5000 0.3348; neighbours 6 O at 2.20–2.26 Å
Te ×2 at 0.5000 0.5000 0.0000; neighbours 6 O at 1.92 Å
O ×8 at 0.6833 0.6833 0.1460; neighbours 1 Te at 1.92 Å, 2 Tm at 2.20–2.26 Å
O ×4 at 0.7220 0.7220 0.5000; neighbours 1 Te at 1.92 Å, 2 Tm at 2.24 Å
Volume 118.3 Å³ per formula unit, formation energy -25.21 eV per formula unit